Crystal structures (calculated, machine-learned potential, ±5 kJ/mol per atom)

NaMg14CO16
Space group Pm (No. 6), 32 atoms in the conventional cell
Cell: a = 4.188 Å, b = 8.598 Å, c = 8.336 Å, β = 90.42 °
Na ×1; neighbours 6 O at 2.09–2.53 Å
Mg ×1; neighbours 6 O at 2.05–2.14 Å
Mg ×1; neighbours 6 O at 2.04–2.12 Å
Mg ×1; neighbours 6 O at 2.07–2.32 Å
Mg ×1; neighbours 6 O at 1.93–2.21 Å
Mg ×1; neighbours 6 O at 2.07–2.18 Å
Mg ×1; neighbours 6 O at 2.05–2.21 Å
Mg ×2; neighbours 6 O at 2.10–2.17 Å
Mg ×2; neighbours 6 O at 2.05–2.30 Å
Mg ×2; neighbours 6 O at 2.06–2.24 Å
Mg ×2; neighbours 6 O at 2.01–2.33 Å
C ×1; neighbours 2 O at 1.28–1.31 Å
O ×2; neighbours 5 Mg at 2.05–2.16 Å, 1 Na at 2.25 Å
O ×2; neighbours 5 Mg at 2.04–2.11 Å
O ×2; neighbours 6 Mg at 2.05–2.18 Å
O ×2; neighbours 6 Mg at 2.07–2.21 Å
O ×1; neighbours 4 Mg at 1.93–2.13 Å, 2 Na at 2.09 Å
O ×1; neighbours 1 C at 1.28 Å, 4 Mg at 2.12–2.32 Å
O ×1; neighbours 6 Mg at 2.05–2.17 Å
O ×1; neighbours 6 Mg at 2.05–2.12 Å
O ×1; neighbours 4 Mg at 2.06–2.13 Å, 1 Na at 2.17 Å
O ×1; neighbours 1 C at 1.31 Å, 4 Mg at 2.11–2.33 Å, 1 Na at 2.53 Å
O ×1; neighbours 6 Mg at 2.04–2.24 Å
O ×1; neighbours 6 Mg at 2.01–2.14 Å
Volume 300.2 Å³ per formula unit, formation energy -8507 kJ/mol

---

Y3Ru2
Space group P6_3/m (No. 176), 10 atoms in the conventional cell
Cell: a = 7.642 Å, c = 4.642 Å
Y ×6; neighbours 5 Ru at 2.92–3.10 Å, 12 Y at 3.51–4.64 Å
Ru ×2; neighbours 9 Y at 3.00–3.10 Å
Ru ×2; neighbours 2 Ru at 2.32 Å, 6 Y at 2.92 Å
Volume 117.4 Å³ per formula unit, formation energy -95 kJ/mol

---

Y3Pt
Space group Pnma (No. 62), 16 atoms in the conventional cell
Cell: a = 7.073 Å, b = 9.548 Å, c = 6.463 Å
Y ×4; neighbours 3 Pt at 2.80–3.90 Å, 12 Y at 3.54–4.11 Å
Y ×8; neighbours 3 Pt at 2.86–3.36 Å, 11 Y at 3.54–4.11 Å
Pt ×4; neighbours 9 Y at 2.80–3.90 Å
Volume 109.1 Å³ per formula unit, formation energy -262 kJ/mol

---

MgWBr4O
Space group I-4 (No. 82), 14 atoms in the conventional cell
Cell: a = 9.183 Å, c = 3.815 Å
Mg ×2; neighbours 4 Br at 2.53 Å
W ×2; neighbours 2 O at 1.91 Å, 4 Br at 2.59 Å
Br ×8; neighbours 1 Mg at 2.53 Å, 1 W at 2.59 Å
O ×2; neighbours 2 W at 1.91 Å
Volume 160.9 Å³ per formula unit, formation energy -793 kJ/mol

---

YbEr3
Space group I4/mmm (No. 139), 8 atoms in the conventional cell
Cell: a = 4.964 Å, c = 9.948 Å
Yb ×2; neighbours 12 Er at 3.51 Å
Er ×4; neighbours 8 Er at 3.51 Å, 4 Yb at 3.51 Å
Er ×2; neighbours 4 Yb at 3.51 Å, 8 Er at 3.51 Å
Volume 122.6 Å³ per formula unit, formation energy 32 kJ/mol

---

CaCdSn
Space group P-62m (No. 189), 9 atoms in the conventional cell
Cell: a = 7.585 Å, c = 4.666 Å
Ca ×3; neighbours 5 Sn at 3.23–3.25 Å, 6 Cd at 3.38–3.65 Å, 4 Ca at 3.92 Å
Cd ×3; neighbours 4 Sn at 2.89–3.01 Å, 2 Cd at 3.30 Å, 6 Ca at 3.38–3.65 Å
Sn ×1; neighbours 6 Cd at 3.01 Å, 3 Ca at 3.23 Å
Sn ×2; neighbours 3 Cd at 2.89 Å, 6 Ca at 3.25 Å
Volume 77.5 Å³ per formula unit, formation energy -159 kJ/mol